Relaxed crystal structures (calculated, ±0.7 kcal/mol per atom)

YIO
Space group R-3m (No. 166), 18 atoms in the conventional cell
Cell: a = 3.887 Å, c = 31.870 Å
Y ×6 at 0.3333 0.6667 0.3771; neighbours 4 O at 2.25–2.31 Å, 3 I at 3.11 Å
I ×6 at 0.3333 0.6667 0.5552; neighbours 3 Y at 3.11 Å
O ×6 at 0.0000 0.0000 0.6399; neighbours 4 Y at 2.25–2.31 Å
Volume 69.5 Å³ per formula unit, formation energy -208 kcal/mol
Same arrangement of atoms: HfNI, ZrNI, SmIO, HfNBr

---

ZnI2O6
Space group P2_1 (No. 4), 18 atoms in the conventional cell
Cell: a = 5.474 Å, b = 5.076 Å, c = 9.419 Å, β = 90.43 °
Zn ×2 at 0.7674 0.0776 0.2557; neighbours 6 O at 2.05–2.15 Å
I ×2 at 0.7380 0.5104 0.9322; neighbours 3 O at 1.81 Å
I ×2 at 0.7326 0.9955 0.6000; neighbours 3 O at 1.81 Å
O ×2 at 0.5522 0.3144 0.3969; neighbours 1 I at 1.81 Å, 1 Zn at 2.15 Å
O ×2 at 0.1481 0.3657 0.5648; neighbours 1 I at 1.81 Å, 1 Zn at 2.05 Å
O ×2 at 0.0934 0.2984 0.2752; neighbours 1 I at 1.81 Å, 1 Zn at 2.11 Å
O ×2 at 0.3399 0.8005 0.9201; neighbours 1 I at 1.81 Å, 1 Zn at 2.09 Å
O ×2 at 0.4674 0.8570 0.1956; neighbours 1 I at 1.82 Å, 1 Zn at 2.06 Å
O ×2 at 0.9860 0.8436 0.1240; neighbours 1 I at 1.81 Å, 1 Zn at 2.10 Å
Volume 130.8 Å³ per formula unit, formation energy -146 kcal/mol

---

ZrI4O12
Space group P4/n (No. 85), 34 atoms in the conventional cell, origin choice 2
Cell: a = 8.355 Å, c = 7.393 Å
Zr ×2 at 0.2500 0.2500 0.0599; neighbours 8 O at 2.19 Å
I ×8 at 0.0046 0.4695 0.7291; neighbours 3 O at 1.80–1.84 Å
O ×8 at 0.4548 0.3404 0.9058; neighbours 1 I at 1.84 Å, 1 Zr at 2.19 Å
O ×8 at 0.6770 0.5425 0.7795; neighbours 1 I at 1.82 Å, 1 Zr at 2.19 Å
O ×8 at 0.0006 0.1517 0.5543; neighbours 1 I at 1.80 Å
Volume 258.0 Å³ per formula unit, formation energy -365 kcal/mol